## Relaxed crystal structures (computed, ±0.07 eV/atom)

### NaHo3
Space group Pm-3m (No. 221), 4 atoms in the conventional cell
Cell: a = 4.979 Å
Na ×1 at 0.5000 0.5000 0.5000; neighbours 12 Ho at 3.52 Å
Ho ×3 at 0.5000 0.0000 0.0000; neighbours 4 Na at 3.52 Å, 8 Ho at 3.52 Å
Volume 123.5 Å³ per formula unit, formation energy 0.328 eV/atom

### BaSrCaMgSi2O8
Space group P3m1 (No. 156), 14 atoms in the conventional cell
Cell: a = 5.435 Å, c = 6.877 Å
Ba ×1 at 0.0000 0.0000 0.4992; neighbours 12 O at 2.75–3.14 Å
Sr ×1 at 0.3333 0.6667 0.8448; neighbours 10 O at 2.34–2.74 Å
Ca ×1 at 0.6667 0.3333 0.1610; neighbours 10 O at 2.27–2.76 Å
Mg ×1 at 0.0000 0.0000 0.0001; neighbours 6 O at 2.05 Å
Si ×1 at 0.3333 0.6667 0.2740; neighbours 4 O at 1.59–1.64 Å
Si ×1 at 0.6667 0.3333 0.7245; neighbours 4 O at 1.61–1.63 Å
O ×1 at 0.3333 0.6667 0.5052; neighbours 1 Si at 1.59 Å, 1 Sr at 2.34 Å, 3 Ba at 3.14 Å
O ×1 at 0.6667 0.3333 0.4906; neighbours 1 Si at 1.61 Å, 1 Ca at 2.27 Å, 3 Ba at 3.14 Å
O ×3 at 0.1745 0.8255 0.1778; neighbours 1 Si at 1.64 Å, 1 Mg at 2.05 Å, 2 Ca at 2.72 Å, 1 Sr at 2.74 Å, 1 Ba at 2.75 Å
O ×3 at 0.8248 0.1752 0.8224; neighbours 1 Si at 1.63 Å, 1 Mg at 2.05 Å, 2 Sr at 2.72 Å, 1 Ca at 2.76 Å, 1 Ba at 2.77 Å
Volume 175.9 Å³ per formula unit, formation energy -3.390 eV/atom

### UCr2Si2
Space group I4/mmm (No. 139), 10 atoms in the conventional cell
Cell: a = 3.890 Å, c = 10.527 Å
U ×2 at 0.0000 0.0000 0.0000; neighbours 8 Si at 3.00 Å, 8 Cr at 3.27 Å, 4 U at 3.89 Å
Cr ×4 at 0.5000 0.0000 0.7500; neighbours 4 Si at 2.42 Å, 4 Cr at 2.75 Å, 4 U at 3.27 Å
Si ×4 at 0.0000 0.0000 0.6129; neighbours 1 Si at 2.38 Å, 4 Cr at 2.42 Å, 4 U at 3.00 Å
Volume 79.7 Å³ per formula unit, formation energy -0.345 eV/atom

### Li2FeS2
Space group P-3m1 (No. 164), 5 atoms in the conventional cell
Cell: a = 3.796 Å, c = 6.112 Å
Li ×2 at 0.3333 0.6667 0.3658; neighbours 4 S at 2.35–2.48 Å
Fe ×1 at 0.0000 0.0000 0.0000; neighbours 6 S at 2.60 Å
S ×2 at 0.3333 0.6667 0.7713; neighbours 4 Li at 2.35–2.48 Å, 3 Fe at 2.60 Å
Volume 76.3 Å³ per formula unit, formation energy -1.061 eV/atom


## Relaxed crystal structure (±3 kJ/mol per atom)

Li4Y3MnO8
Space group C222 (No. 21), 32 atoms in the conventional cell
Cell: a = 6.053 Å, b = 10.162 Å, c = 6.056 Å
Li ×2 at 0.0000 0.5000 0.5000
Li ×2 at 0.5000 0.5000 0.0000
Li ×4 at 0.7500 0.2500 0.7584
Y ×2 at 0.5000 0.5000 0.5000
Y ×4 at 0.2500 0.2500 0.7570
Mn ×2 at 0.0000 0.5000 0.0000
O ×4 at 0.5000 0.7172 0.5000
O ×4 at 0.5000 0.2231 0.0000
O ×8 at 0.7661 0.5169 0.7658
Volume 186.3 Å³ per formula unit, formation energy −4526 kJ/mol